Polymorphs of Ca2Al4H14Si8O31 (computed, ±9 kcal/mol)

1) P1, 737.5 Å³ per formula unit, energy above the lowest 60.0 kcal/mol
   Ca: 5 to 7 O at 2.19–3.10 Å
   Al: 3 to 5 O at 1.70–2.05 Å
   Si: 3 to 5 O at 1.57–1.85 Å, 0 to 1 Si at 2.58 Å, 0 to 1 H at 1.45–1.49 Å
   H: 0 to 1 O at 0.97–1.02 Å, 0 to 1 Si at 1.45–1.49 Å
   O: 0 to 2 Si at 1.57–1.85 Å, 0 to 1 H at 0.97–1.02 Å, 0 to 2 Al at 1.70–2.05 Å, 0 to 2 Ca at 2.19–3.10 Å, 0 to 1 O at 1.46–1.51 Å
2) P1, 768.1 Å³ per formula unit, energy above the lowest 0.0 kcal/mol
   Ca: 6 to 8 O at 2.21–2.94 Å
   Al: 3 to 5 O at 1.68–1.98 Å
   Si: 3 to 5 O at 1.56–1.91 Å, 0 to 1 Si at 2.54 Å, 0 to 1 H at 1.46 Å
   H: 0 to 1 O at 0.96–1.02 Å, 0 to 1 Si at 1.46 Å
   O: 0 to 2 Si at 1.56–1.91 Å, 0 to 1 H at 0.96–1.02 Å, 0 to 2 Al at 1.68–1.98 Å, 0 to 2 Ca at 2.21–2.94 Å, 0 to 1 O at 1.46–1.51 Å

---

Polymorphs of CaAl2H8 (±7 meV/atom)

1) P-3, 137.7 Å³ per formula unit, energy above the lowest 4 meV/atom
   Ca: 6 to 9 H at 2.17–2.30 Å
   Al: 4 H at 1.60–1.62 Å
   H: 1 Al at 1.60–1.62 Å, 1 Ca at 2.17–2.30 Å
2) P2_1/c, 104.7 Å³ per formula unit, energy above the lowest 8 meV/atom
   Ca: 10 H at 2.28–2.57 Å
   Al: 6 H at 1.66–1.80 Å
   H: 1 to 2 Al at 1.66–1.80 Å, 0 to 2 Ca at 2.28–2.57 Å
3) Pbca, 138.7 Å³ per formula unit, energy above the lowest 0 meV/atom
   Ca: 8 H at 2.22–2.29 Å
   Al: 4 H at 1.60–1.62 Å
   H: 1 Al at 1.60–1.62 Å, 1 Ca at 2.22–2.29 Å
4) P-62m, 107.6 Å³ per formula unit, energy above the lowest 7 meV/atom
   Ca: 9 to 12 H at 2.15–2.78 Å
   Al: 5 H at 1.59–1.79 Å
   H: 1 to 2 Al at 1.59–1.79 Å, 0 to 2 Ca at 2.15–2.78 Å

---

Crystal structures (±0.05 eV/atom)

### CaAl4H2Si2O12
Space group Cc (No. 9), 84 atoms in the conventional cell
Cell: a = 5.085 Å, b = 8.807 Å, c = 19.081 Å, β = 95.62 °
Ca ×4 at 0.0001 0.0950 0.2509; neighbours 6 O at 2.40–2.46 Å
Al ×4 at 0.9527 0.2423 0.6430; neighbours 4 O at 1.72–1.76 Å
Al ×4 at 0.7508 0.5826 0.0009; neighbours 6 O at 1.87–1.94 Å
Al ×4 at 0.2495 0.4155 0.0008; neighbours 6 O at 1.85–1.99 Å
Al ×4 at 0.0365 0.4290 0.3588; neighbours 4 O at 1.72–1.77 Å
Si ×4 at 0.9648 0.4273 0.1461; neighbours 4 O at 1.62 Å
Si ×4 at 0.0456 0.2414 0.8557; neighbours 4 O at 1.62 Å
H ×4 at 0.8611 0.8419 0.5590; neighbours 1 O at 0.96 Å
H ×4 at 0.1373 0.1607 0.4427; neighbours 1 O at 0.96 Å
O ×4 at 0.9524 0.9358 0.5530; neighbours 1 H at 0.96 Å, 2 Al at 1.89 Å
O ×4 at 0.0457 0.0669 0.4487; neighbours 1 H at 0.96 Å, 2 Al at 1.89 Å
O ×4 at 0.2668 0.6015 0.6809; neighbours 1 Si at 1.63 Å, 1 Al at 1.76 Å, 1 Ca at 2.42 Å
O ×4 at 0.7112 0.3929 0.3211; neighbours 1 Si at 1.63 Å, 1 Al at 1.77 Å, 1 Ca at 2.42 Å
O ×4 at 0.7890 0.7146 0.6704; neighbours 1 Si at 1.63 Å, 1 Al at 1.76 Å, 1 Ca at 2.45 Å
O ×4 at 0.0388 0.5538 0.9484; neighbours 3 Al at 1.72–1.87 Å
O ×4 at 0.9554 0.4393 0.0612; neighbours 1 Si at 1.62 Å, 2 Al at 1.94–1.99 Å
O ×4 at 0.1051 0.2448 0.9405; neighbours 1 Si at 1.62 Å, 2 Al at 1.94–1.99 Å
O ×4 at 0.8804 0.7510 0.0534; neighbours 3 Al at 1.72–1.87 Å
O ×4 at 0.1374 0.4006 0.8221; neighbours 1 Si at 1.63 Å, 1 Al at 1.75 Å, 1 Ca at 2.40 Å
O ×4 at 0.8618 0.5837 0.1794; neighbours 1 Si at 1.62 Å, 1 Al at 1.76 Å, 1 Ca at 2.40 Å
O ×4 at 0.2316 0.7202 0.8313; neighbours 1 Si at 1.63 Å, 1 Al at 1.76 Å, 1 Ca at 2.46 Å
Volume 212.6 Å³ per formula unit, formation energy -3.114 eV/atom

### Ca2Al2H2SiO8
Space group I-42m (No. 121), 60 atoms in the conventional cell
Cell: a = 8.813 Å, c = 8.749 Å
Ca ×8 at 0.3579 0.3579 0.3547; neighbours 6 O at 2.29–2.46 Å
Al ×8 at 0.0000 0.2529 0.5000; neighbours 4 O at 1.74–1.77 Å
Si ×4 at 0.0000 0.5000 0.7500; neighbours 4 O at 1.63 Å
H ×8 at 0.1857 0.1857 0.1600; neighbours 1 O at 0.96 Å
O ×8 at 0.3526 0.3526 0.0791; neighbours 2 Al at 1.74 Å, 1 Ca at 2.41 Å
O ×16 at 0.8701 0.5788 0.8557; neighbours 1 Si at 1.63 Å, 1 Al at 1.77 Å, 1 Ca at 2.46 Å
O ×8 at 0.1150 0.1150 0.1175; neighbours 1 H at 0.96 Å, 3 Ca at 2.29–2.32 Å
Volume 169.9 Å³ per formula unit, formation energy -3.021 eV/atom

### CaAl2H4SiO8
Space group I4_1/a (No. 88), 64 atoms in the conventional cell, origin choice 2
Cell: a = 4.924 Å, c = 23.116 Å
Ca ×4 at 0.5000 0.7500 0.6250; neighbours 8 O at 2.38–2.53 Å
Al ×8 at 0.5000 0.7500 0.7845; neighbours 6 O at 1.86–1.95 Å
Si ×4 at 0.0000 0.2500 0.6250; neighbours 4 O at 1.63 Å
H ×16 at 0.8133 0.1327 0.7835; neighbours 1 O at 0.96 Å
O ×16 at 0.7552 0.3816 0.5866; neighbours 1 Si at 1.63 Å, 1 Al at 1.86 Å, 1 Ca at 2.38 Å
O ×16 at 0.8299 0.9389 0.7800; neighbours 1 H at 0.96 Å, 2 Al at 1.87–1.95 Å, 1 Ca at 2.53 Å
Volume 140.1 Å³ per formula unit, formation energy -2.601 eV/atom

---

Crystal structures (±1.2 kcal/mol per atom)

Na3CaAl4Si8ClO24
Space group P1 (No. 1), 41 atoms in the conventional cell
Cell: a = 7.612 Å, b = 9.261 Å, c = 9.269 Å, α = 80.67 °, β = 66.01 °, γ = 65.94 °
Na ×1; neighbours 6 O at 2.34–2.97 Å, 1 Cl at 3.08 Å
Na ×1; neighbours 6 O at 2.35–2.93 Å, 1 Cl at 3.40 Å
Na ×1; neighbours 6 O at 2.34–2.95 Å, 1 Cl at 3.06 Å
Ca ×1; neighbours 7 O at 2.32–3.07 Å, 1 Cl at 2.74 Å
Al ×1; neighbours 4 O at 1.73 Å
Al ×1; neighbours 4 O at 1.72–1.77 Å
Al ×1; neighbours 4 O at 1.72–1.76 Å
Al ×1; neighbours 4 O at 1.73–1.75 Å
Si ×1; neighbours 4 O at 1.59–1.63 Å
Si ×1; neighbours 4 O at 1.60–1.65 Å
Si ×1; neighbours 4 O at 1.59–1.65 Å
Si ×1; neighbours 4 O at 1.59–1.64 Å
Si ×1; neighbours 4 O at 1.59–1.63 Å
Si ×1; neighbours 4 O at 1.60–1.64 Å
Si ×1; neighbours 4 O at 1.60–1.63 Å
Si ×1; neighbours 4 O at 1.59–1.62 Å
Cl ×1; neighbours 1 Ca at 2.74 Å, 3 Na at 3.06–3.40 Å
O ×1; neighbours 2 Si at 1.63 Å, 2 Na at 2.72–2.97 Å
O ×1; neighbours 1 Si at 1.60 Å, 1 Al at 1.73 Å, 1 Na at 2.35 Å
O ×1; neighbours 2 Si at 1.59 Å
O ×1; neighbours 1 Si at 1.59 Å, 1 Al at 1.73 Å, 1 Na at 2.48 Å
O ×1; neighbours 1 Si at 1.59 Å, 1 Al at 1.73 Å, 1 Na at 2.61 Å
O ×1; neighbours 1 Si at 1.60 Å, 1 Al at 1.72 Å, 1 Na at 2.48 Å
O ×1; neighbours 1 Si at 1.60 Å, 1 Al at 1.74 Å, 1 Na at 2.44 Å
O ×1; neighbours 2 Si at 1.64 Å, 1 Ca at 2.73 Å, 1 Na at 2.93 Å
O ×1; neighbours 1 Si at 1.62 Å, 1 Al at 1.77 Å, 1 Ca at 2.40 Å
O ×1; neighbours 2 Si at 1.63 Å, 1 Na at 2.68 Å, 1 Ca at 2.93 Å
O ×1; neighbours 1 Si at 1.60 Å, 1 Al at 1.73 Å, 1 Na at 2.34 Å
O ×1; neighbours 2 Si at 1.60 Å
O ×1; neighbours 2 Si at 1.60 Å
O ×1; neighbours 1 Si at 1.61 Å, 1 Al at 1.73 Å, 1 Na at 2.34 Å
O ×1; neighbours 1 Si at 1.60 Å, 1 Al at 1.75 Å, 1 Na at 2.65 Å, 1 Ca at 3.07 Å
O ×1; neighbours 1 Si at 1.61 Å, 1 Al at 1.72 Å, 1 Na at 2.40 Å
O ×1; neighbours 1 Si at 1.61 Å, 1 Al at 1.75 Å, 1 Ca at 2.50 Å
O ×1; neighbours 1 Si at 1.62 Å, 1 Al at 1.75 Å, 1 Ca at 2.40 Å
O ×1; neighbours 1 Si at 1.61 Å, 1 Al at 1.73 Å, 1 Na at 2.48 Å
O ×1; neighbours 2 Si at 1.62–1.64 Å, 2 Na at 2.66–2.95 Å
O ×1; neighbours 1 Si at 1.60 Å, 1 Al at 1.73 Å, 1 Na at 2.49 Å
O ×1; neighbours 2 Si at 1.59–1.61 Å
O ×1; neighbours 1 Si at 1.63 Å, 1 Al at 1.76 Å, 1 Ca at 2.32 Å
O ×1; neighbours 1 Si at 1.59 Å, 1 Al at 1.73 Å, 1 Na at 2.58 Å
Volume 545.1 Å³ per formula unit, formation energy -3016 kcal/mol

Ca2AlClO8
Space group P1 (No. 1), 12 atoms in the conventional cell
Cell: a = 4.012 Å, b = 6.057 Å, c = 7.958 Å, α = 90.30 °, β = 97.46 °, γ = 105.53 °
Ca ×1; neighbours 7 O at 2.30–3.14 Å, 1 Cl at 2.78 Å
Ca ×1; neighbours 5 O at 2.24–2.65 Å, 2 Cl at 2.75–2.78 Å
Al ×1; neighbours 5 O at 1.75–1.89 Å
Cl ×1; neighbours 3 Ca at 2.75–2.78 Å
O ×1; neighbours 1 O at 1.20 Å, 1 Ca at 2.65 Å
O ×1; neighbours 1 O at 1.54 Å, 1 Al at 1.86 Å, 2 Ca at 2.47–2.49 Å
O ×1; neighbours 1 Al at 1.75 Å, 2 Ca at 2.24–2.39 Å
O ×1; neighbours 1 O at 1.32 Å, 1 Al at 1.89 Å, 1 Ca at 3.14 Å
O ×1; neighbours 1 Al at 1.77 Å, 2 Ca at 2.30–2.41 Å
O ×1; neighbours 1 O at 1.54 Å, 1 Al at 1.82 Å, 2 Ca at 2.32–2.44 Å
O ×1; neighbours 1 O at 1.20 Å
O ×1; neighbours 1 O at 1.32 Å, 2 Ca at 2.48–2.52 Å
Volume 184.6 Å³ per formula unit, formation energy -449 kcal/mol

Ca12Al11Si3Cl5O32
Space group P1 (No. 1), 63 atoms in the conventional cell
Cell: a = 10.328 Å, b = 10.335 Å, c = 10.339 Å, α = 109.32 °, β = 109.48 °, γ = 109.53 °
Ca: neighbours 6 O at 2.30–2.64 Å, 0 to 1 Cl at 2.72–2.81 Å
Al: neighbours 4 O at 1.71–1.78 Å
Si: neighbours 4 O at 1.59–1.66 Å
Cl: neighbours 2 Ca at 2.72–2.81 Å
O: neighbours 0 to 2 Al at 1.71–1.78 Å, 2 to 3 Ca at 2.30–2.64 Å, 0 to 1 Si at 1.59–1.66 Å
Volume 850.3 Å³ per formula unit, formation energy -4960 kcal/mol

Ca11AlSi3ClO18
Space group Fmm2 (No. 42), 136 atoms in the conventional cell
Cell: a = 8.766 Å, b = 14.851 Å, c = 14.735 Å
Ca ×16; neighbours 5 O at 2.22–2.58 Å, 1 Cl at 3.27 Å
Ca ×4; neighbours 8 O at 2.42–2.55 Å
Ca ×16; neighbours 5 O at 2.31–2.56 Å, 1 Cl at 3.21 Å
Ca ×8; neighbours 6 O at 2.19–2.38 Å
Al ×4; neighbours 4 O at 1.75–1.76 Å
Si ×4; neighbours 4 O at 1.63 Å
Si ×8; neighbours 4 O at 1.63 Å
Cl ×4; neighbours 8 Ca at 3.21–3.27 Å
O ×8; neighbours 1 Si at 1.63 Å, 3 Ca at 2.38 Å
O ×8; neighbours 6 Ca at 2.19–2.58 Å
O ×16; neighbours 1 Si at 1.63 Å, 3 Ca at 2.29–2.55 Å
O ×8; neighbours 1 Si at 1.63 Å, 3 Ca at 2.36–2.40 Å
O ×8; neighbours 1 Al at 1.76 Å, 3 Ca at 2.22–2.42 Å
O ×8; neighbours 1 Si at 1.63 Å, 3 Ca at 2.37 Å
O ×8; neighbours 1 Si at 1.64 Å, 3 Ca at 2.31–2.54 Å
O ×8; neighbours 1 Al at 1.75 Å, 3 Ca at 2.29–2.31 Å
Volume 479.5 Å³ per formula unit, formation energy -2636 kcal/mol

CaCo2Al8
Space group Pbam (No. 55), 44 atoms in the conventional cell
Cell: a = 12.442 Å, b = 14.380 Å, c = 3.943 Å
Ca ×4; neighbours 13 Al at 3.11–3.35 Å, 2 Ca at 3.94 Å
Al ×4; neighbours 2 Co at 2.49 Å, 7 Al at 2.68–2.98 Å, 2 Ca at 3.15 Å
Al ×4; neighbours 2 Co at 2.33 Å, 8 Al at 2.78–2.88 Å, 2 Ca at 3.18–3.35 Å
Al ×4; neighbours 3 Co at 2.46–2.53 Å, 6 Al at 2.89–3.00 Å
Al ×4; neighbours 2 Co at 2.56 Å, 8 Al at 2.68–3.00 Å, 2 Ca at 3.11 Å
Al ×2; neighbours 2 Co at 2.34 Å, 8 Al at 2.76–2.87 Å, 2 Ca at 3.28 Å
Al ×4; neighbours 2 Co at 2.56 Å, 6 Al at 2.65–2.85 Å, 2 Ca at 3.13 Å
Al ×4; neighbours 2 Co at 2.51 Å, 8 Al at 2.67–3.00 Å, 2 Ca at 3.18 Å
Al ×4; neighbours 2 Co at 2.55 Å, 5 Al at 2.63–2.80 Å, 2 Ca at 3.11 Å
Al ×2; neighbours 4 Co at 2.41 Å, 8 Al at 2.63–2.89 Å
Co ×4; neighbours 9 Al at 2.34–2.56 Å
Co ×4; neighbours 9 Al at 2.33–2.56 Å, 1 Co at 2.78 Å
Volume 176.4 Å³ per formula unit, formation energy -104 kcal/mol

CaCo2Al9
Space group P6/mmm (No. 191), 12 atoms in the conventional cell
Cell: a = 7.867 Å, c = 3.828 Å
Ca ×1; neighbours 12 Al at 3.46 Å, 2 Ca at 3.83 Å
Al ×3; neighbours 2 Co at 2.27 Å, 8 Al at 2.79 Å
Al ×6; neighbours 2 Co at 2.53 Å, 8 Al at 2.79–2.89 Å, 2 Ca at 3.46 Å
Co ×2; neighbours 9 Al at 2.27–2.53 Å
Volume 205.2 Å³ per formula unit, formation energy -102 kcal/mol
Same arrangement of atoms: KCo2In9, KNi2In9

Ca3CoAl4O10
Space group Pca2_1 (No. 29), 72 atoms in the conventional cell
Cell: a = 16.410 Å, b = 5.118 Å, c = 11.098 Å
Ca ×4; neighbours 7 O at 2.20–2.86 Å
Ca ×4; neighbours 5 O at 2.18–2.62 Å
Ca ×4; neighbours 6 O at 2.21–2.84 Å
Al ×4; neighbours 5 O at 1.81–1.95 Å
Al ×4; neighbours 4 O at 1.74–1.76 Å
Al ×4; neighbours 4 O at 1.77 Å
Al ×4; neighbours 4 O at 1.72–1.76 Å
Co ×4; neighbours 4 O at 1.90–2.07 Å
O ×4; neighbours 2 Al at 1.76 Å, 2 Ca at 2.56–2.62 Å
O ×4; neighbours 2 Al at 1.78–1.93 Å, 2 Ca at 2.21–2.86 Å
O ×4; neighbours 1 Al at 1.72 Å, 1 Co at 1.90 Å, 1 Ca at 2.37 Å
O ×4; neighbours 2 Al at 1.75–1.83 Å, 1 Ca at 2.38 Å
O ×4; neighbours 2 Al at 1.75 Å, 1 Co at 2.07 Å, 1 Ca at 2.46 Å
O ×4; neighbours 2 Al at 1.74 Å, 2 Ca at 2.25–2.55 Å
O ×4; neighbours 1 Al at 1.81 Å, 1 Co at 1.90 Å, 2 Ca at 2.18–2.30 Å
O ×4; neighbours 1 Al at 1.75 Å, 1 Co at 1.96 Å, 3 Ca at 2.44–2.84 Å
O ×4; neighbours 2 Al at 1.78–1.83 Å, 2 Ca at 2.20–2.45 Å
O ×4; neighbours 2 Al at 1.77–1.95 Å, 2 Ca at 2.40–2.57 Å
Volume 233.0 Å³ per formula unit, formation energy -1261 kcal/mol

Ca4Cr7Al51
Space group P-3m1 (No. 164), 62 atoms in the conventional cell
Cell: a = 10.192 Å, c = 11.487 Å
Ca ×2; neighbours 15 Al at 3.14–3.41 Å, 1 Ca at 3.65 Å
Ca ×2; neighbours 15 Al at 3.15–3.21 Å, 1 Ca at 3.65 Å
Al ×6; neighbours 2 Cr at 2.51 Å, 8 Al at 2.64–2.84 Å, 1 Ca at 3.14 Å
Al ×6; neighbours 2 Cr at 2.42–2.54 Å, 8 Al at 2.70–2.85 Å
Al ×6; neighbours 8 Al at 2.64–2.92 Å, 1 Cr at 2.78 Å, 1 Ca at 3.21 Å
Al ×6; neighbours 1 Cr at 2.64 Å, 8 Al at 2.64–2.98 Å, 1 Ca at 3.19 Å
Al ×6; neighbours 2 Cr at 2.66 Å, 8 Al at 2.69–2.91 Å
Al ×3; neighbours 2 Ca at 3.15 Å
Al ×6; neighbours 2 Cr at 2.57 Å, 7 Al at 2.64–2.99 Å, 2 Ca at 3.41 Å
Al ×12; neighbours 1 Cr at 2.63 Å, 8 Al at 2.68–2.99 Å, 2 Ca at 3.20–3.35 Å
Cr ×1; neighbours 12 Al at 2.54–2.78 Å
Cr ×6; neighbours 10 Al at 2.42–2.66 Å
Volume 1033.4 Å³ per formula unit, formation energy -240 kcal/mol